## Relaxed crystal structures (computed, ±3 kJ/mol per atom)

### MgMo2WTe2Se2S2
Space group P1 (No. 1), 10 atoms in the conventional cell
Cell: a = 3.316 Å, b = 3.316 Å, c = 32.789 Å, α = 89.31 °, β = 87.47 °, γ = 60.00 °
Mg ×1; neighbours 1 S at 2.66 Å, 1 Te at 3.14 Å
Te ×1; neighbours 3 W at 2.69 Å, 1 Mg at 3.14 Å
Te ×1; neighbours 3 W at 2.69 Å
Mo ×1; neighbours 6 Se at 2.53 Å
Mo ×1; neighbours 6 S at 2.43 Å
W ×1; neighbours 6 Te at 2.69 Å, 6 W at 3.32 Å
Se ×1; neighbours 3 Mo at 2.53 Å
Se ×1; neighbours 3 Mo at 2.53 Å
S ×1; neighbours 3 Mo at 2.43 Å, 1 Mg at 2.66 Å
S ×1; neighbours 3 Mo at 2.43 Å
Volume 312.0 Å³ per formula unit, formation energy -448 kJ/mol

### MgMo2W2Te4Se2S2
Space group P1 (No. 1), 13 atoms in the conventional cell
Cell: a = 3.361 Å, b = 3.361 Å, c = 39.911 Å, α = 87.64 °, β = 87.63 °, γ = 60.00 °
Mg ×1; neighbours 1 S at 2.70 Å, 1 Se at 2.82 Å
Te ×1; neighbours 3 W at 2.69 Å
Te ×1; neighbours 3 Mo at 2.69 Å
Te ×1; neighbours 3 Mo at 2.69 Å
Te ×1; neighbours 3 W at 2.69 Å
Mo ×1; neighbours 6 Te at 2.69 Å, 6 Mo at 3.36 Å
Mo ×1; neighbours 6 Se at 2.54 Å
W ×1; neighbours 6 S at 2.45 Å
W ×1; neighbours 6 Te at 2.69 Å, 6 W at 3.36 Å
Se ×1; neighbours 3 Mo at 2.54 Å, 1 Mg at 2.82 Å
Se ×1; neighbours 3 Mo at 2.54 Å
S ×1; neighbours 3 W at 2.45 Å, 1 Mg at 2.70 Å
S ×1; neighbours 3 W at 2.45 Å
Volume 390.0 Å³ per formula unit, formation energy -507 kJ/mol

### MgMo3WTe4Se2S2
Space group P1 (No. 1), 13 atoms in the conventional cell
Cell: a = 3.364 Å, b = 3.364 Å, c = 38.728 Å, α = 90.72 °, β = 91.06 °, γ = 120.00 °
Mg ×1; neighbours 1 S at 2.64 Å, 1 Te at 3.14 Å
Te ×1; neighbours 3 W at 2.69 Å
Te ×1; neighbours 3 Mo at 2.69 Å
Te ×1; neighbours 3 Mo at 2.69 Å
Te ×1; neighbours 3 W at 2.69 Å, 1 Mg at 3.14 Å
Mo ×1; neighbours 6 Te at 2.69 Å, 6 Mo at 3.36 Å
Mo ×1; neighbours 6 S at 2.45 Å
Mo ×1; neighbours 6 Se at 2.54 Å
W ×1; neighbours 6 Te at 2.69 Å, 6 W at 3.36 Å
Se ×1; neighbours 3 Mo at 2.54 Å
Se ×1; neighbours 3 Mo at 2.54 Å
S ×1; neighbours 3 Mo at 2.45 Å
S ×1; neighbours 3 Mo at 2.45 Å, 1 Mg at 2.64 Å
Volume 379.4 Å³ per formula unit, formation energy -528 kJ/mol